# Relaxed crystal structures (calculated, from a machine-learned potential, ±1.5 kcal/mol per atom)

CrVO3
Space group P1 (No. 1), 20 atoms in the conventional cell
Cell: a = 4.975 Å, b = 5.392 Å, c = 8.619 Å, α = 74.53 °, β = 90.00 °, γ = 62.54 °
V ×1 at 0.7248 0.5511 0.5759; neighbours 6 O at 1.96–2.07 Å, 1 Cr at 2.70 Å
V ×1 at 0.5247 0.9512 0.1736; neighbours 6 O at 1.96–2.05 Å, 1 Cr at 2.70 Å
V ×1 at 0.2746 0.4491 0.4261; neighbours 6 O at 1.97–2.06 Å, 1 Cr at 2.71 Å
V ×1 at 0.7757 0.4507 0.9236; neighbours 6 O at 1.96–2.05 Å, 1 Cr at 2.70 Å
Cr ×1 at 0.2283 0.5434 0.0752; neighbours 6 O at 1.96–2.02 Å, 1 V at 2.70 Å
Cr ×1 at 0.0204 0.9596 0.6742; neighbours 6 O at 1.96–2.02 Å, 1 V at 2.70 Å
Cr ×1 at 0.9781 0.0426 0.3253; neighbours 6 O at 1.96–2.02 Å, 1 V at 2.71 Å
Cr ×1 at 0.4802 0.0413 0.8275; neighbours 6 O at 1.96–2.02 Å, 1 V at 2.70 Å
O ×1 at 0.4689 0.7548 0.7219; neighbours 2 Cr at 1.96–2.01 Å, 2 V at 1.96–2.05 Å
O ×1 at 0.9738 0.7500 0.2211; neighbours 2 V at 1.97–2.06 Å, 2 Cr at 1.97–2.02 Å
O ×1 at 0.4276 0.7518 0.3752; neighbours 3 V at 1.97–2.05 Å, 1 Cr at 2.01 Å
O ×1 at 0.0681 0.2519 0.1258; neighbours 2 Cr at 1.96–2.02 Å, 2 V at 1.97–2.05 Å
O ×1 at 0.5237 0.2519 0.9709; neighbours 2 Cr at 1.96–2.02 Å, 2 V at 1.97–2.04 Å
O ×1 at 0.0267 0.2475 0.4714; neighbours 2 Cr at 1.96–2.02 Å, 2 V at 1.97–2.07 Å
O ×1 at 0.9701 0.7550 0.5277; neighbours 2 V at 1.97–2.06 Å, 2 Cr at 1.97–2.02 Å
O ×1 at 0.4704 0.7492 0.0271; neighbours 2 Cr at 1.96–2.02 Å, 2 V at 1.96–2.05 Å
O ×1 at 0.9304 0.7528 0.8749; neighbours 3 Cr at 1.97–2.01 Å, 1 V at 2.05 Å
O ×1 at 0.5715 0.2472 0.6282; neighbours 2 Cr at 1.96–2.01 Å, 2 V at 1.98–2.06 Å
O ×1 at 0.0325 0.2471 0.7778; neighbours 2 Cr at 1.96–2.01 Å, 2 V at 1.96–2.05 Å
O ×1 at 0.5293 0.2517 0.2764; neighbours 2 Cr at 1.96–2.02 Å, 2 V at 1.97–2.05 Å
Volume 48.9 Å³ per formula unit, formation energy -283 kcal/mol

Ho5Ni2Bi
Space group I4/mcm (No. 140), 32 atoms in the conventional cell
Cell: a = 7.645 Å, c = 13.105 Å
Ho ×4 at 0.0000 0.0000 0.0000; neighbours 4 Ni at 2.99 Å, 2 Bi at 3.28 Å, 8 Ho at 3.39 Å
Ho ×16 at 0.1556 0.6556 0.3651; neighbours 3 Ni at 2.83–2.89 Å, 2 Bi at 3.26 Å, 11 Ho at 3.36–4.09 Å
Ni ×8 at 0.8675 0.3675 0.0000; neighbours 8 Ho at 2.83–2.99 Å, 1 Ni at 2.87 Å
Bi ×4 at 0.5000 0.5000 0.2500; neighbours 10 Ho at 3.26–3.28 Å
Volume 191.5 Å³ per formula unit, formation energy -99 kcal/mol

AcH3
Space group Fm-3m (No. 225), 16 atoms in the conventional cell
Cell: a = 5.749 Å
Ac ×4 at 0.0000 0.0000 0.0000; neighbours 14 H at 2.49–2.87 Å
H ×8 at 0.7500 0.2500 0.7500; neighbours 4 Ac at 2.49 Å
H ×4 at 0.5000 0.0000 0.0000; neighbours 6 Ac at 2.87 Å
Volume 47.5 Å³ per formula unit, formation energy -56 kcal/mol

MgTiP4O12
Space group C2/c (No. 15), 72 atoms in the conventional cell
Cell: a = 11.747 Å, b = 8.293 Å, c = 10.208 Å, β = 118.99 °
Mg ×4 at 0.0000 0.9550 0.7500; neighbours 6 O at 1.99–2.16 Å
Ti ×4 at 0.2500 0.7500 0.0000; neighbours 6 O at 2.10–2.20 Å
P ×8 at 0.1955 0.5096 0.6936; neighbours 4 O at 1.47–1.59 Å
P ×8 at 0.0125 0.7399 0.4805; neighbours 4 O at 1.46–1.60 Å
O ×8 at 0.5741 0.8928 0.6399; neighbours 2 P at 1.59 Å
O ×8 at 0.1467 0.6471 0.5690; neighbours 2 P at 1.59 Å
O ×8 at 0.2239 0.5743 0.8399; neighbours 1 P at 1.47 Å, 1 Ti at 2.10 Å
O ×8 at 0.8029 0.9248 0.6823; neighbours 1 P at 1.50 Å, 1 Mg at 2.09 Å, 1 Ti at 2.20 Å
O ×8 at 0.9574 0.7693 0.5844; neighbours 1 P at 1.51 Å, 1 Mg at 2.16 Å, 1 Ti at 2.16 Å
O ×8 at 0.0319 0.8768 0.4032; neighbours 1 P at 1.46 Å, 1 Mg at 1.99 Å
Volume 217.5 Å³ per formula unit, formation energy -1086 kcal/mol

BaY3F11
Space group P2_12_12_1 (No. 19), 60 atoms in the conventional cell
Cell: a = 6.214 Å, b = 7.586 Å, c = 28.098 Å
Ba ×4 at 0.1569 0.9033 0.7204; neighbours 5 F at 2.46–2.72 Å
Y ×4 at 0.1729 0.2482 0.5890; neighbours 6 F at 2.14–2.18 Å
Y ×4 at 0.1718 0.5911 0.4663; neighbours 6 F at 2.16–2.19 Å
Y ×4 at 0.1706 0.9513 0.3474; neighbours 6 F at 2.13–2.24 Å
F ×4 at 0.9477 0.0893 0.3924; neighbours 2 Y at 2.15–2.17 Å
F ×4 at 0.9555 0.4438 0.6184; neighbours 2 Y at 2.17 Å
F ×4 at 0.1154 0.1520 0.7896; neighbours 1 Y at 2.24 Å, 2 Ba at 2.56–2.72 Å
F ×4 at 0.9318 0.7622 0.4994; neighbours 2 Y at 2.18 Å
F ×4 at 0.0911 0.5835 0.9348; neighbours 2 Y at 2.17 Å
F ×4 at 0.0967 0.9476 0.0645; neighbours 2 Y at 2.17 Å
F ×4 at 0.0739 0.3004 0.1869; neighbours 1 Y at 2.13 Å, 1 Ba at 2.46 Å
F ×4 at 0.1591 0.1643 0.2974; neighbours 1 Y at 2.14 Å, 1 Ba at 2.50 Å
F ×4 at 0.1607 0.1315 0.6581; neighbours 1 Y at 2.14 Å, 1 Ba at 2.46 Å
F ×4 at 0.1596 0.4014 0.5235; neighbours 2 Y at 2.16–2.18 Å
F ×4 at 0.3015 0.2589 0.9006; neighbours 2 Y at 2.17–2.19 Å
Volume 331.1 Å³ per formula unit, formation energy -1479 kcal/mol

LiSrP
Space group P6_3/mmc (No. 194), 6 atoms in the conventional cell
Cell: a = 4.346 Å, c = 7.976 Å
Sr ×2 at 0.0000 0.0000 0.0000; neighbours 6 P at 3.21 Å, 6 Li at 3.21 Å, 8 Sr at 3.99–4.35 Å
Li ×2 at 0.3333 0.6667 0.2500; neighbours 3 P at 2.51 Å, 6 Sr at 3.21 Å
P ×2 at 0.3333 0.6667 0.7500; neighbours 3 Li at 2.51 Å, 6 Sr at 3.21 Å
Volume 65.2 Å³ per formula unit, formation energy -79 kcal/mol

SrThP2S8
Space group P4_2/mbc (No. 135), 48 atoms in the conventional cell
Cell: a = 11.021 Å, c = 9.669 Å
Sr ×4 at 0.0000 0.5000 0.7500; neighbours 8 S at 3.09–3.11 Å
Th ×4 at 0.0000 0.0000 0.7500; neighbours 8 S at 2.82–2.98 Å
P ×8 at 0.9652 0.7595 0.5000; neighbours 4 S at 2.00–2.07 Å
S ×16 at 0.7643 0.9279 0.8275; neighbours 1 P at 2.04 Å, 1 Th at 2.82 Å, 1 Sr at 3.11 Å
S ×8 at 0.8647 0.9177 0.5000; neighbours 1 P at 2.07 Å, 2 Th at 2.98 Å
S ×8 at 0.8635 0.6092 0.5000; neighbours 1 P at 2.00 Å, 2 Sr at 3.09 Å
Volume 293.6 Å³ per formula unit, formation energy -344 kcal/mol

Li2VF6
Space group Cmc2_1 (No. 36), 36 atoms in the conventional cell
Cell: a = 5.369 Å, b = 8.925 Å, c = 8.291 Å
Li ×4 at 0.5000 0.0440 0.9790; neighbours 5 F at 1.93–1.98 Å
Li ×4 at 0.5000 0.2703 0.4311; neighbours 5 F at 1.91–2.04 Å
V ×4 at 0.5000 0.3806 0.7626; neighbours 6 F at 1.77–1.88 Å
F ×4 at 0.5000 0.1812 0.7919; neighbours 1 V at 1.80 Å, 1 Li at 1.98 Å
F ×8 at 0.7685 0.8648 0.5980; neighbours 1 V at 1.85 Å, 2 Li at 1.93–2.04 Å
F ×8 at 0.7395 0.8874 0.9137; neighbours 1 V at 1.88 Å, 2 Li at 1.91–1.97 Å
F ×4 at 0.5000 0.5791 0.7642; neighbours 1 V at 1.77 Å, 1 Li at 1.93 Å
Volume 99.3 Å³ per formula unit, formation energy -634 kcal/mol